# Crystal structures (calculated, ±0.05 eV per atom)

### H18N4Se3O12
Space group P-1 (No. 2), 74 atoms in the conventional cell
Cell: a = 7.903 Å, b = 10.501 Å, c = 10.575 Å, α = 112.80 °, β = 100.56 °, γ = 91.36 °
H ×2 at 0.6669 0.1077 0.9705; neighbours 1 O at 1.02 Å
H ×2 at 0.9556 0.8250 0.2813; neighbours 1 O at 0.98 Å
H ×2 at 0.4405 0.1181 0.4184; neighbours 1 O at 0.97 Å
H ×2 at 0.1539 0.3347 0.9480; neighbours 1 N at 1.03 Å
H ×2 at 0.4707 0.9440 0.7091; neighbours 1 O at 0.98 Å
H ×2 at 0.4389 0.4017 0.2447; neighbours 1 O at 1.03 Å
H ×2 at 0.2523 0.6643 0.1773; neighbours 1 O at 1.05 Å
H ×2 at 0.1943 0.9742 0.4554; neighbours 1 O at 0.98 Å
H ×2 at 0.1490 0.0582 0.2861; neighbours 1 O at 0.98 Å
H ×2 at 0.0645 0.4250 0.5547; neighbours 1 O at 0.97 Å
H ×2 at 0.8774 0.0028 0.8771; neighbours 1 O at 0.97 Å
H ×2 at 0.7680 0.5107 0.0589; neighbours 1 N at 1.04 Å
H ×2 at 0.0889 0.0816 0.8007; neighbours 1 O at 0.97 Å
H ×2 at 0.8099 0.2735 0.3882; neighbours 1 Se at 1.49 Å
H ×2 at 0.6023 0.8565 0.3387; neighbours 1 Se at 1.48 Å
H ×2 at 0.1305 0.1194 0.4965; neighbours 1 O at 0.98 Å
H ×2 at 0.2858 0.1859 0.1799; neighbours 1 N at 1.02 Å
H ×2 at 0.4025 0.1749 0.0616; neighbours 1 N at 1.03 Å
Se ×2 at 0.5137 0.7754 0.1908; neighbours 1 H at 1.48 Å, 2 O at 1.68–1.74 Å
Se ×2 at 0.1873 0.6963 0.4619; neighbours 1 H at 1.49 Å, 2 O at 1.66–1.78 Å
Se ×2 at 0.8788 0.2706 0.1360; neighbours 2 O at 1.64–1.76 Å
N ×2 at 0.6296 0.5080 0.3850; neighbours 2 O at 1.20–1.33 Å
N ×2 at 0.1886 0.4406 0.9994; neighbours 2 H at 1.03 Å, 1 N at 1.23 Å
N ×2 at 0.8279 0.4922 0.8799; neighbours 1 N at 1.23 Å
N ×2 at 0.3709 0.2410 0.1530; neighbours 2 H at 1.02 Å
O ×2 at 0.3092 0.7671 0.2288; neighbours 1 H at 1.05 Å, 1 Se at 1.74 Å
O ×2 at 0.4814 0.5053 0.3001; neighbours 1 H at 1.03 Å, 1 N at 1.33 Å
O ×2 at 0.5053 0.9035 0.1329; neighbours 1 Se at 1.68 Å
O ×2 at 0.8722 0.8327 0.2048; neighbours 2 H at 0.97 Å
O ×2 at 0.2989 0.3761 0.5514; neighbours 1 N at 1.20 Å
O ×2 at 0.0679 0.8190 0.4436; neighbours 1 Se at 1.66 Å
O ×2 at 0.0317 0.5492 0.3977; neighbours 1 H at 0.97 Å, 1 Se at 1.78 Å
O ×2 at 0.7763 0.9331 0.5402; neighbours 2 H at 0.98 Å
O ×2 at 0.5423 0.1307 0.3840; neighbours 2 H at 0.97 Å
O ×2 at 0.0818 0.0638 0.2015; neighbours 2 H at 0.97 Å
O ×2 at 0.7288 0.3668 0.1048; neighbours 1 Se at 1.64 Å
O ×2 at 0.7809 0.1007 0.0291; neighbours 1 H at 1.02 Å, 1 Se at 1.76 Å
Volume 395.5 Å³ per formula unit, formation energy -19.48 eV per formula unit

### Sr3Fe2O5
Space group Immm (No. 71), 20 atoms in the conventional cell
Cell: a = 3.483 Å, b = 3.948 Å, c = 20.816 Å
Sr ×4 at 0.0000 0.0000 0.3124; neighbours 7 O at 2.50–2.63 Å
Sr ×2 at 0.5000 0.5000 0.0000; neighbours 8 O at 2.63 Å
Fe ×4 at 0.0000 0.0000 0.0964; neighbours 4 O at 1.97–2.01 Å
O ×4 at 0.0000 0.0000 0.1925; neighbours 1 Fe at 2.00 Å, 5 Sr at 2.50–2.63 Å
O ×4 at 0.0000 0.5000 0.0954; neighbours 2 Fe at 1.97 Å, 4 Sr at 2.59–2.64 Å
O ×2 at 0.0000 0.0000 0.0000; neighbours 2 Fe at 2.01 Å, 4 Sr at 2.63 Å
Volume 143.1 Å³ per formula unit, formation energy -24.63 eV per formula unit

### Mn3Fe3P4O16
Space group P2_1 (No. 4), 52 atoms in the conventional cell
Cell: a = 6.244 Å, b = 11.212 Å, c = 8.775 Å, β = 99.60 °
Mn ×2 at 0.6038 0.6153 0.4369; neighbours 6 O at 2.06–2.53 Å
Mn ×2 at 0.4132 0.4195 0.7725; neighbours 5 O at 2.00–2.35 Å
Mn ×2 at 0.0798 0.5806 0.2217; neighbours 5 O at 2.00–2.37 Å
Fe ×2 at 0.6270 0.3045 0.1383; neighbours 5 O at 2.01–2.23 Å
Fe ×2 at 0.8712 0.6959 0.8641; neighbours 5 O at 1.99–2.23 Å
Fe ×2 at 0.8756 0.3850 0.5759; neighbours 5 O at 1.98–2.28 Å
P ×2 at 0.3631 0.3617 0.4074; neighbours 4 O at 1.51–1.55 Å
P ×2 at 0.1388 0.6366 0.5894; neighbours 4 O at 1.52–1.55 Å
P ×2 at 0.9419 0.4153 0.8981; neighbours 4 O at 1.53–1.55 Å
P ×2 at 0.5553 0.5866 0.1052; neighbours 4 O at 1.53–1.55 Å
O ×2 at 0.3555 0.2974 0.5617; neighbours 1 P at 1.54 Å, 2 Mn at 2.06–2.28 Å
O ×2 at 0.1411 0.7089 0.4397; neighbours 1 P at 1.55 Å, 1 Fe at 1.98 Å, 1 Mn at 2.37 Å
O ×2 at 0.9207 0.3267 0.0269; neighbours 1 P at 1.53 Å, 2 Fe at 2.08–2.23 Å
O ×2 at 0.5768 0.6737 0.9740; neighbours 1 P at 1.53 Å, 2 Fe at 2.08–2.23 Å
O ×2 at 0.7342 0.4180 0.7758; neighbours 1 P at 1.54 Å, 1 Mn at 2.00 Å, 1 Fe at 2.12 Å
O ×2 at 0.7618 0.5864 0.2271; neighbours 1 P at 1.53 Å, 2 Mn at 2.00–2.25 Å
O ×2 at 0.9897 0.5415 0.9666; neighbours 1 P at 1.55 Å, 1 Fe at 2.03 Å, 1 Mn at 2.26 Å
O ×2 at 0.5072 0.4597 0.0378; neighbours 1 P at 1.55 Å, 1 Fe at 2.04 Å, 1 Mn at 2.35 Å
O ×2 at 0.5793 0.4310 0.4237; neighbours 1 P at 1.54 Å, 1 Mn at 2.07 Å, 1 Fe at 2.16 Å
O ×2 at 0.9282 0.5620 0.5678; neighbours 1 P at 1.54 Å, 1 Fe at 2.02 Å, 1 Mn at 2.24 Å
O ×2 at 0.1134 0.3743 0.8034; neighbours 1 P at 1.53 Å, 1 Mn at 2.00 Å, 1 Fe at 2.28 Å
O ×2 at 0.3816 0.6298 0.1970; neighbours 1 P at 1.53 Å, 2 Mn at 2.01–2.33 Å
O ×2 at 0.1614 0.4368 0.3622; neighbours 1 P at 1.51 Å, 1 Mn at 2.04 Å
O ×2 at 0.3472 0.5638 0.6218; neighbours 1 P at 1.52 Å, 2 Mn at 2.09–2.53 Å
O ×2 at 0.3760 0.2683 0.2793; neighbours 1 P at 1.55 Å, 2 Fe at 1.99–2.19 Å
O ×2 at 0.1263 0.7208 0.7266; neighbours 1 P at 1.54 Å, 2 Fe at 2.01–2.17 Å
Volume 302.8 Å³ per formula unit, formation energy -60.16 eV per formula unit

### Dy2O3
Space group Pn-3m (No. 224), 10 atoms in the conventional cell, origin choice 2
Cell: a = 5.299 Å
Dy ×4 at 0.0000 0.5000 0.5000; neighbours 6 O at 2.29 Å
O ×6 at 0.7500 0.2500 0.2500; neighbours 4 Dy at 2.29 Å
Volume 74.4 Å³ per formula unit, formation energy -17.26 eV per formula unit
Same arrangement of atoms: Sm2O3, Gd2O3, Y2O3